Relaxed crystal structure (computed, from a machine-learned potential, ±0.05 eV/atom)

Cu2N
Space group P4/mmm (No. 123), 3 atoms in the conventional cell
Cell: a = 2.906 Å, c = 3.773 Å
Cu ×1 at 0.5000 0.5000 0.5000; neighbours 2 N at 1.89 Å
Cu ×1 at 0.0000 0.0000 0.0000; neighbours 4 N at 2.05 Å
N ×1 at 0.5000 0.5000 0.0000; neighbours 6 Cu at 1.89–2.05 Å
Volume 31.9 Å³ per formula unit, formation energy 0.482 eV/atom

---

Relaxed crystal structures (±5 kJ/mol per atom)

### CuN8
Space group Pnma (No. 62), 36 atoms in the conventional cell
Cell: a = 5.578 Å, b = 6.444 Å, c = 14.419 Å
Cu ×4 at 0.6916 0.7500 0.6585; neighbours 4 N at 1.90–2.08 Å
N ×4 at 0.8477 0.7500 0.7858; neighbours 1 N at 1.20 Å, 2 Cu at 2.03–2.08 Å
N ×4 at 0.6902 0.7500 0.8427; neighbours 2 N at 1.15–1.20 Å
N ×4 at 0.5334 0.7500 0.8943; neighbours 1 N at 1.15 Å, 1 Cu at 2.05 Å
N ×4 at 0.5509 0.7500 0.5386; neighbours 1 N at 1.21 Å, 1 Cu at 1.90 Å
N ×4 at 0.6758 0.7500 0.4704; neighbours 2 N at 1.15–1.21 Å
N ×4 at 0.7824 0.7500 0.4021; neighbours 1 N at 1.15 Å
N ×8 at 0.7219 0.1648 0.6780; neighbours 1 N at 1.10 Å
Volume 129.6 Å³ per formula unit, formation energy 618 kJ/mol

### Cu3N
Space group I4/mmm (No. 139), 8 atoms in the conventional cell
Cell: a = 2.801 Å, c = 11.206 Å
Cu ×2 at 0.0000 0.0000 0.0000; neighbours 4 N at 1.98 Å
Cu ×4 at 0.5000 0.5000 0.8224; neighbours 1 N at 1.99 Å
N ×2 at 0.0000 0.0000 0.5000; neighbours 6 Cu at 1.98 Å
Volume 44.0 Å³ per formula unit, formation energy 199 kJ/mol

### CuN
Space group F-43m (No. 216), 8 atoms in the conventional cell
Cell: a = 4.414 Å
Cu ×4 at 0.0000 0.0000 0.0000; neighbours 4 N at 1.91 Å
N ×4 at 0.2500 0.2500 0.2500; neighbours 4 Cu at 1.91 Å
Volume 21.5 Å³ per formula unit, formation energy 229 kJ/mol

### CuN6
Space group Pnma (No. 62), 28 atoms in the conventional cell
Cell: a = 13.302 Å, b = 3.086 Å, c = 8.993 Å
Cu ×4 at 0.1029 0.7500 0.0766; neighbours 5 N at 1.99–2.49 Å
N ×4 at 0.9664 0.2500 0.2591; neighbours 2 N at 1.14–1.22 Å
N ×4 at 0.1844 0.7500 0.3262; neighbours 1 N at 1.14 Å, 1 Cu at 2.49 Å
N ×4 at 0.6784 0.2500 0.5085; neighbours 1 N at 1.21 Å, 2 Cu at 1.99 Å
N ×4 at 0.5194 0.2500 0.3521; neighbours 1 N at 1.22 Å, 2 Cu at 2.01 Å
N ×4 at 0.4139 0.2500 0.1408; neighbours 1 N at 1.14 Å
N ×4 at 0.7489 0.2500 0.5941; neighbours 2 N at 1.14–1.21 Å
Volume 92.3 Å³ per formula unit, formation energy 561 kJ/mol

### Cu10N3
Space group P-3m1 (No. 164), 13 atoms in the conventional cell
Cell: a = 5.382 Å, c = 6.604 Å
Cu ×6 at 0.8355 0.6710 0.1702; neighbours 2 N at 1.90 Å, 5 Cu at 2.66–2.68 Å
Cu ×3 at 0.5000 0.0000 0.5000; neighbours 2 N at 1.92 Å, 10 Cu at 2.68 Å
Cu ×1 at 0.0000 0.0000 0.5000; neighbours 12 Cu at 2.66–2.69 Å
N ×2 at 0.6667 0.3333 0.3303; neighbours 6 Cu at 1.90–1.92 Å
N ×1 at 0.0000 0.0000 0.0000; neighbours 6 Cu at 1.90 Å
Volume 165.7 Å³ per formula unit, formation energy 312 kJ/mol

### Cu3N
Space group P4/mmm (No. 123), 4 atoms in the conventional cell
Cell: a = 3.702 Å, c = 3.514 Å
Cu ×1 at 0.0000 0.0000 0.5000; neighbours 8 Cu at 2.55 Å
Cu ×2 at 0.0000 0.5000 0.0000; neighbours 2 N at 1.85 Å, 4 Cu at 2.55 Å
N ×1 at 0.5000 0.5000 0.0000; neighbours 4 Cu at 1.85 Å
Volume 48.2 Å³ per formula unit, formation energy 203 kJ/mol

### CuN3
Space group I4_1/amd (No. 141), 32 atoms in the conventional cell, origin choice 2
Cell: a = 8.473 Å, c = 5.890 Å
Cu ×8 at 0.7500 0.7500 0.2500; neighbours 2 N at 1.88 Å
N ×16 at 0.7962 0.7500 0.9372; neighbours 1 N at 1.17 Å, 1 Cu at 1.88 Å
N ×8 at 0.2500 0.7500 0.7500; neighbours 2 N at 1.17 Å
Volume 52.9 Å³ per formula unit, formation energy 284 kJ/mol

### NaCuN
Space group P6_3mc (No. 186), 6 atoms in the conventional cell
Cell: a = 3.294 Å, c = 8.567 Å
Na ×2 at 0.6667 0.3333 0.7624; neighbours 4 N at 2.50–2.61 Å
Cu ×2 at 0.0000 0.0000 0.5283; neighbours 3 N at 1.91 Å
N ×2 at 0.3333 0.6667 0.5540; neighbours 3 Cu at 1.91 Å, 4 Na at 2.50–2.61 Å
Volume 40.2 Å³ per formula unit, formation energy 104 kJ/mol